## Relaxed crystal structure (computed, from a machine-learned potential, ±0.03 eV/atom)

Li3VO3F2
Space group P1 (No. 1), 9 atoms in the conventional cell
Cell: a = 3.713 Å, b = 5.134 Å, c = 5.288 Å, α = 89.68 °, β = 69.96 °, γ = 68.97 °
Li ×1 at 0.5906 0.2552 0.5583; neighbours 2 F at 1.85–1.92 Å, 3 O at 2.05–2.15 Å
Li ×1 at 0.7631 0.5609 0.9109; neighbours 1 F at 1.86 Å, 4 O at 1.93–2.07 Å
Li ×1 at 0.3886 0.7889 0.4168; neighbours 3 F at 1.94–1.98 Å, 3 O at 2.09–2.24 Å
V ×1 at 0.0582 0.9917 0.9719; neighbours 4 O at 1.69–2.07 Å, 2 F at 2.08–2.19 Å
O ×1 at 0.2641 0.6604 0.8026; neighbours 1 V at 1.70 Å, 4 Li at 2.00–2.15 Å
O ×1 at 0.4752 0.9904 0.0409; neighbours 2 V at 1.71–2.07 Å, 2 Li at 2.07–2.21 Å
O ×1 at 0.0511 0.1853 0.7134; neighbours 1 V at 1.69 Å, 4 Li at 1.93–2.24 Å
F ×1 at 0.8689 0.8826 0.3616; neighbours 3 Li at 1.92–1.94 Å, 1 V at 2.08 Å
F ×1 at 0.6802 0.3983 0.2299; neighbours 3 Li at 1.85–1.98 Å, 1 V at 2.19 Å
Volume 87.6 Å³ per formula unit, formation energy -2.692 eV/atom